# Crystal structure (calculated, ±0.03 eV/atom)

### In3TaSe4
Space group I-43m (No. 217), 16 atoms in the conventional cell
Cell: a = 7.731 Å
Ta ×2 at 0.0000 0.0000 0.0000
In ×6 at 0.5000 0.0000 0.5000
Se ×8 at 0.3213 0.6787 0.3213
Volume 231.1 Å³ per formula unit, formation energy -0.517 eV/atom
Same arrangement of atoms: In3VSe4, In3VS4, Tl3TaS4, Tl3NbS4

# Crystal structures (±0.05 eV per atom)

CaTeO4
Space group Pbcn (No. 60), 24 atoms in the conventional cell
Cell: a = 5.214 Å, b = 12.641 Å, c = 4.966 Å
Ca ×4 at 0.5000 0.6692 0.7500; neighbours 6 O at 2.34–2.40 Å
Te ×4 at 0.0000 0.4279 0.7500; neighbours 6 O at 1.84–2.01 Å
O ×8 at 0.7789 0.6726 0.1179; neighbours 1 Te at 1.84 Å, 2 Ca at 2.34–2.40 Å
O ×8 at 0.7994 0.5439 0.5725; neighbours 2 Te at 1.95–2.01 Å, 1 Ca at 2.39 Å
Volume 81.8 Å³ per formula unit, formation energy -12.29 eV per formula unit

LiCrVP2O8F2
Space group P-1 (No. 2), 30 atoms in the conventional cell
Cell: a = 6.763 Å, b = 7.278 Å, c = 7.532 Å, α = 117.09 °, β = 90.97 °, γ = 91.31 °
Li ×2 at 0.8319 0.4112 0.2172; neighbours 1 F at 1.89 Å, 4 O at 2.01–2.19 Å
V ×1 at 0.0000 0.0000 0.0000; neighbours 4 O at 1.80–1.96 Å, 2 F at 1.93 Å
V ×1 at 0.5000 0.5000 0.5000; neighbours 4 O at 1.80–1.97 Å, 2 F at 1.90 Å
Cr ×2 at 0.7470 0.2518 0.7470; neighbours 2 F at 1.91–1.95 Å, 4 O at 1.93–1.98 Å
P ×2 at 0.9044 0.7793 0.5408; neighbours 4 O at 1.50–1.58 Å
P ×2 at 0.6018 0.7204 0.9695; neighbours 4 O at 1.50–1.57 Å
O ×2 at 0.7553 0.8874 0.9726; neighbours 1 P at 1.57 Å, 1 V at 1.80 Å
O ×2 at 0.7991 0.9675 0.5650; neighbours 1 P at 1.50 Å, 1 Cr at 1.94 Å
O ×2 at 0.7198 0.5366 0.9482; neighbours 1 P at 1.52 Å, 1 Cr at 1.95 Å
O ×2 at 0.9923 0.3325 0.6569; neighbours 1 P at 1.52 Å, 1 Cr at 1.98 Å, 1 Li at 2.01 Å
O ×2 at 0.7464 0.6088 0.5234; neighbours 1 P at 1.58 Å, 1 V at 1.80 Å, 1 Li at 2.19 Å
O ×2 at 0.4594 0.6602 0.7878; neighbours 1 P at 1.54 Å, 1 V at 1.97 Å, 1 Li at 2.02 Å
O ×2 at 0.9572 0.1852 0.2822; neighbours 1 P at 1.53 Å, 1 V at 1.96 Å, 1 Li at 2.11 Å
O ×2 at 0.5074 0.1777 0.8389; neighbours 1 P at 1.50 Å, 1 Cr at 1.93 Å
F ×2 at 0.8981 0.2221 0.9555; neighbours 1 Li at 1.89 Å, 1 V at 1.93 Å, 1 Cr at 1.95 Å
F ×2 at 0.3985 0.7187 0.4573; neighbours 1 V at 1.90 Å, 1 Cr at 1.91 Å
Volume 164.9 Å³ per formula unit, formation energy -39.24 eV per formula unit

Al8O3
Space group P1 (No. 1), 22 atoms in the conventional cell
Cell: a = 2.873 Å, b = 4.867 Å, c = 47.906 Å, α = 88.26 °, β = 89.88 °, γ = 90.00 °
Al ×1 at 0.0081 0.9283 0.9984; neighbours 9 Al at 2.82–2.87 Å
Al ×1 at 0.5081 0.4280 0.9985; neighbours 9 Al at 2.82–2.87 Å
Al ×1 at 0.0055 0.2489 0.0477; neighbours 12 Al at 2.82–2.87 Å
Al ×1 at 0.5056 0.7497 0.0476; neighbours 12 Al at 2.82–2.87 Å
Al ×1 at 0.0031 0.5698 0.0960; neighbours 12 Al at 2.82–2.87 Å
Al ×1 at 0.5031 0.0685 0.0960; neighbours 12 Al at 2.82–2.87 Å
Al ×1 at 0.5008 0.3876 0.1443; neighbours 12 Al at 2.82–2.87 Å
Al ×1 at 0.0007 0.8898 0.1450; neighbours 12 Al at 2.82–2.87 Å
Al ×1 at 0.9990 0.2096 0.1933; neighbours 12 Al at 2.77–2.97 Å
Al ×1 at 0.4989 0.7014 0.1928; neighbours 12 Al at 2.77–3.00 Å
Al ×1 at 0.4979 0.0228 0.2394; neighbours 10 Al at 2.77–2.87 Å
Al ×1 at 0.9978 0.5269 0.2452; neighbours 1 O at 1.89 Å, 9 Al at 2.82–3.00 Å
Al ×1 at 0.4966 0.2196 0.2944; neighbours 5 O at 1.86–2.01 Å, 1 Al at 2.83 Å
Al ×1 at 0.9957 0.6623 0.3177; neighbours 5 O at 1.74–1.97 Å
Al ×1 at 0.4940 0.5493 0.3695; neighbours 5 O at 1.73–2.07 Å
Al ×1 at 0.9933 0.9696 0.3894; neighbours 5 O at 1.85–1.91 Å
O ×1 at 0.9968 0.4725 0.2845; neighbours 4 Al at 1.86–1.94 Å
O ×1 at 0.9962 0.0058 0.3068; neighbours 3 Al at 1.74–1.86 Å
O ×1 at 0.4954 0.4651 0.3274; neighbours 4 Al at 1.78–2.07 Å
O ×1 at 0.9944 0.7393 0.3578; neighbours 4 Al at 1.79–1.97 Å
O ×1 at 0.4936 0.2115 0.3817; neighbours 3 Al at 1.73–1.89 Å
O ×1 at 0.4930 0.7560 0.4008; neighbours 3 Al at 1.83–1.85 Å
Volume 334.8 Å³ per formula unit, formation energy -15.25 eV per formula unit

Cs2KAsI6
Space group Fm-3m (No. 225), 40 atoms in the conventional cell
Cell: a = 12.134 Å
Cs ×8 at 0.2500 0.7500 0.2500; neighbours 12 I at 4.30 Å
K ×4 at 0.5000 0.0000 0.0000; neighbours 6 I at 3.25 Å
As ×4 at 0.0000 0.0000 0.0000; neighbours 6 I at 2.82 Å
I ×24 at 0.2324 0.0000 0.0000; neighbours 1 As at 2.82 Å, 1 K at 3.25 Å, 4 Cs at 4.30 Å
Volume 446.7 Å³ per formula unit, formation energy -10.83 eV per formula unit

SmErFe17
Space group R3m (No. 160), 57 atoms in the conventional cell
Cell: a = 8.488 Å, c = 12.423 Å
Sm ×3 at 0.3333 0.6667 0.0073; neighbours 19 Fe at 3.02–3.27 Å, 1 Er at 3.97 Å
Er ×3 at 0.3333 0.6667 0.3272; neighbours 19 Fe at 3.01–3.25 Å, 1 Sm at 3.97 Å
Fe ×9 at 0.1668 0.3337 0.1776; neighbours 9 Fe at 2.46–2.65 Å, 1 Er at 3.07 Å, 2 Sm at 3.18–3.23 Å
Fe ×9 at 0.5005 0.0010 0.1560; neighbours 9 Fe at 2.45–2.64 Å, 1 Sm at 3.07 Å, 2 Er at 3.17–3.25 Å
Fe ×9 at 0.4996 0.9993 0.4997; neighbours 10 Fe at 2.43–2.61 Å, 1 Er at 3.25 Å, 1 Sm at 3.27 Å
Fe ×18 at 0.9609 0.3341 0.3332; neighbours 11 Fe at 2.43–3.50 Å, 1 Er at 3.01 Å, 1 Sm at 3.02 Å
Fe ×3 at 0.3333 0.6667 0.5700; neighbours 13 Fe at 2.39–2.77 Å, 1 Er at 3.02 Å
Fe ×3 at 0.3333 0.6667 0.7625; neighbours 13 Fe at 2.39–2.76 Å, 1 Sm at 3.04 Å
Volume 258.3 Å³ per formula unit, formation energy 0.32 eV per formula unit

KIO3
Space group C2 (No. 5), 40 atoms in the conventional cell
Cell: a = 12.525 Å, b = 8.884 Å, c = 8.829 Å, β = 134.80 °
K ×2 at 0.5000 0.4969 0.5000; neighbours 8 O at 2.87–2.93 Å
K ×2 at 0.0000 0.4941 0.0000; neighbours 12 O at 2.80–3.44 Å
K ×2 at 0.5000 0.4999 0.0000; neighbours 12 O at 2.83–3.51 Å
K ×2 at 0.0000 0.4996 0.5000; neighbours 10 O at 2.73–3.50 Å
I ×4 at 0.2344 0.2446 0.9660; neighbours 3 O at 1.81 Å
I ×4 at 0.7331 0.2497 0.4994; neighbours 3 O at 1.81 Å
O ×4 at 0.9633 0.2037 0.2076; neighbours 1 I at 1.81 Å, 4 K at 2.83–3.48 Å
O ×4 at 0.4637 0.2950 0.7209; neighbours 1 I at 1.81 Å, 4 K at 2.83–3.49 Å
O ×4 at 0.7216 0.9464 0.9292; neighbours 1 I at 1.81 Å, 3 K at 2.73–3.27 Å
O ×4 at 0.2564 0.1910 0.7919; neighbours 1 I at 1.81 Å, 3 K at 2.80–3.51 Å
O ×4 at 0.2168 0.5477 0.5022; neighbours 1 I at 1.81 Å, 3 K at 2.73–3.21 Å
O ×4 at 0.2548 0.7972 0.7188; neighbours 1 I at 1.81 Å, 4 K at 2.81–3.50 Å
Volume 87.1 Å³ per formula unit, formation energy -5.22 eV per formula unit